## Relaxed crystal structure (calculated, machine-learned potential, ±1.2 kcal/mol per atom)

CePdCuSi2
Space group I-4m2 (No. 119), 10 atoms in the conventional cell
Cell: a = 4.119 Å, c = 9.978 Å
Ce ×2 at 0.5000 0.0000 0.7500; neighbours 10 Si at 3.15–3.80 Å, 4 Cu at 3.23 Å, 4 Pd at 3.23 Å, 4 Ce at 4.12 Å
Cu ×2 at 0.5000 0.5000 0.5000; neighbours 4 Si at 2.44 Å, 4 Pd at 2.91 Å, 4 Ce at 3.23 Å
Si ×4 at 0.5000 0.0000 0.3691; neighbours 1 Si at 2.38 Å, 2 Cu at 2.44 Å, 2 Pd at 2.44 Å, 5 Ce at 3.15–3.80 Å
Pd ×2 at 0.0000 0.0000 0.5000; neighbours 4 Si at 2.44 Å, 4 Cu at 2.91 Å, 4 Ce at 3.23 Å
Volume 84.7 Å³ per formula unit, formation energy -95 kcal/mol
Same arrangement of atoms: NdFeOsSi2, YNiCuSi2, CeRuCuSi2, CeNiCuSi2